## Polymorphs of Li3Fe2F7 (computed, ±7 meV/atom)

A) C2/c, 127.9 Å³ per formula unit, relative energy 0 meV/atom; a = 10.526 Å, b = 5.081 Å, c = 9.746 Å, β = 101.0 °
   Li: 5 to 6 F at 1.81–2.25 Å
   Fe: 6 F at 1.95–2.15 Å
   F: 2 to 3 Li at 1.81–2.25 Å, 1 to 2 Fe at 1.95–2.15 Å

B) P2_1/c, 136.6 Å³ per formula unit, relative energy 9 meV/atom; a = 7.427 Å, b = 10.386 Å, c = 8.405 Å, β = 122.6 °
   Li: 5 F at 1.82–2.25 Å
   Fe: 6 F at 1.94–2.19 Å
   F: 1 to 3 Li at 1.82–2.25 Å, 1 to 3 Fe at 1.94–2.19 Å

---

## Polymorphs of Li3Fe2P3O12 (±13 kJ/mol)

A) C2, 225.1 Å³ per formula unit, energy above the lowest 67.5 kJ/mol; a = 14.073 Å, b = 13.276 Å, c = 9.671 Å, β = 94.7 °
   Li: 3 to 4 O at 1.83–2.33 Å
   Fe: 6 O at 1.90–2.15 Å
   P: 4 O at 1.50–1.58 Å
   O: 1 P at 1.50–1.58 Å, 0 to 3 Li at 1.83–2.33 Å, 0 to 2 Fe at 1.90–2.15 Å

B) P2_1/c, 218.2 Å³ per formula unit, energy above the lowest 0.0 kJ/mol; a = 8.524 Å, b = 8.571 Å, c = 14.602 Å, β = 125.1 °
   Li: 4 O at 1.90–2.12 Å
   Fe: 6 O at 1.88–2.15 Å
   P: 4 O at 1.50–1.55 Å
   O: 1 P at 1.50–1.55 Å, 0 to 2 Li at 1.90–2.12 Å, 1 Fe at 1.88–2.15 Å

C) P2_1/c, 222.4 Å³ per formula unit, energy above the lowest 5.4 kJ/mol; a = 8.591 Å, b = 8.612 Å, c = 14.757 Å, β = 125.4 °
   Li: 4 to 5 O at 1.86–2.22 Å
   Fe: 6 O at 1.88–2.16 Å
   P: 4 O at 1.51–1.55 Å
   O: 1 P at 1.51–1.55 Å, 0 to 2 Li at 1.86–2.22 Å, 1 Fe at 1.88–2.16 Å

---

## Polymorphs of Li3Fe2P4O14 (±7 meV/atom)

a) P1, 250.1 Å³ per formula unit, relative energy 5 meV/atom; a = 9.632 Å, b = 9.672 Å, c = 10.976 Å, α = 90.0 °, β = 101.9 °, γ = 90.2 °
   Li: 4 to 5 O at 1.76–2.43 Å
   Fe: 5 to 6 O at 1.88–2.26 Å
   P: 4 O at 1.46–1.61 Å
   O: 1 to 2 P at 1.46–1.61 Å, 0 to 2 Li at 1.76–2.43 Å, 0 to 2 Fe at 1.88–2.26 Å
b) P1, 250.0 Å³ per formula unit, relative energy 0 meV/atom; a = 9.650 Å, b = 9.680 Å, c = 10.934 Å, α = 90.1 °, β = 101.8 °, γ = 90.2 °
   Li: 4 to 5 O at 1.79–2.49 Å
   Fe: 5 to 6 O at 1.87–2.22 Å
   P: 4 O at 1.47–1.61 Å
   O: 1 to 2 P at 1.47–1.61 Å, 0 to 2 Li at 1.79–2.49 Å, 0 to 2 Fe at 1.87–2.22 Å
c) P1, 247.5 Å³ per formula unit, relative energy 9 meV/atom; a = 9.593 Å, b = 9.659 Å, c = 10.920 Å, α = 78.1 °, β = 89.6 °, γ = 89.6 °
   Li: 4 to 5 O at 1.79–2.49 Å
   Fe: 5 to 6 O at 1.90–2.41 Å
   P: 4 O at 1.46–1.61 Å
   O: 1 to 2 P at 1.46–1.61 Å, 0 to 2 Li at 1.79–2.49 Å, 0 to 2 Fe at 1.90–2.41 Å

---

## Polymorphs of Li3Fe2S4

A) C2/c, 159.3 Å³ per formula unit, energy above the lowest 0 meV/atom; a = 11.680 Å, b = 8.345 Å, c = 6.536 Å, β = 90.1 °
   Li (0.372, 0.622, 0.441): 5 S at 2.46–2.83 Å
   Li (0.000, 0.598, 0.750): 6 S at 2.59–2.72 Å
   Fe (0.807, 0.374, 0.909): 4 S at 2.28 Å
   S (0.862, 0.397, 0.575): 2 Fe at 2.28 Å, 4 Li at 2.46–2.73 Å
   S (0.887, 0.844, 0.566): 2 Fe at 2.29 Å, 4 Li at 2.47–2.83 Å
B) Pnma, 157.0 Å³ per formula unit, energy above the lowest 19 meV/atom; a = 6.145 Å, b = 10.405 Å, c = 9.824 Å
   Li (0.994, 0.896, 0.161): 5 S at 2.54–2.75 Å
   Li (0.111, 0.750, 0.775): 4 S at 2.52–2.63 Å
   Fe (0.041, 0.878, 0.473): 4 S at 2.27–2.29 Å, 2 Fe at 2.64–2.66 Å
   S (0.174, 0.250, 0.660): 2 Fe at 2.29 Å, 4 Li at 2.54 Å
   S (0.165, 0.453, 0.351): 2 Fe at 2.27 Å, 3 Li at 2.56–2.66 Å
   S (0.181, 0.250, 0.045): 2 Fe at 2.28 Å, 4 Li at 2.52–2.75 Å
C) Pnma, 159.4 Å³ per formula unit, energy above the lowest 49 meV/atom; a = 6.441 Å, b = 10.984 Å, c = 9.012 Å
   Li (0.888, 0.750, 0.459): 5 S at 2.51–2.70 Å
   Li (0.105, 0.954, 0.663): 4 S at 2.45–2.61 Å
   Fe (0.054, 0.373, 0.969): 4 S at 2.24–2.34 Å
   S (0.064, 0.750, 0.211): 2 Fe at 2.24 Å, 2 Li at 2.51–2.59 Å
   S (0.254, 0.250, 0.113): 2 Fe at 2.27 Å, 3 Li at 2.46–2.70 Å
   S (0.242, 0.954, 0.919): 2 Fe at 2.29–2.34 Å, 4 Li at 2.45–2.67 Å